Relaxed crystal structure (computed, machine-learned potential, ±5 kJ/mol per atom)

### Ba2TlIn
Space group Amm2 (No. 38), 8 atoms in the conventional cell
Cell: a = 4.032 Å, b = 8.842 Å, c = 8.032 Å
Ba ×4 at 0.0000 0.7147 0.1246; neighbours 4 In at 3.59–3.69 Å, 4 Tl at 3.60–3.68 Å, 6 Ba at 3.80–5.05 Å
Tl ×2 at 0.5000 0.5000 0.8221; neighbours 1 In at 3.16 Å, 8 Ba at 3.60–3.68 Å
In ×2 at 0.5000 0.5000 0.4283; neighbours 1 Tl at 3.16 Å, 8 Ba at 3.59–3.69 Å
Volume 143.2 Å³ per formula unit, formation energy -201 kJ/mol